Crystal structure (computed, ±0.03 eV/atom)

### Na5Pr4Ge4O16F
Space group I-4 (No. 82), 60 atoms in the conventional cell
Cell: a = 12.031 Å, c = 5.662 Å
Na ×8; neighbours 5 O at 2.36–2.64 Å
Na ×2; neighbours 4 O at 2.49 Å, 2 F at 2.83 Å
Pr ×8; neighbours 7 O at 2.33–2.59 Å, 1 F at 2.60 Å
Ge ×8; neighbours 4 O at 1.74–1.77 Å
O ×8; neighbours 1 Ge at 1.75 Å, 3 Na at 2.36–2.55 Å, 1 Pr at 2.55 Å
O ×8; neighbours 1 Ge at 1.74 Å, 2 Pr at 2.41–2.48 Å, 1 Na at 2.49 Å
O ×8; neighbours 1 Ge at 1.75 Å, 2 Pr at 2.33–2.43 Å, 1 Na at 2.64 Å
O ×8; neighbours 1 Ge at 1.77 Å, 1 Na at 2.43 Å, 2 Pr at 2.43–2.59 Å
F ×2; neighbours 4 Pr at 2.60 Å, 2 Na at 2.83 Å
Volume 409.8 Å³ per formula unit, formation energy −2.739 eV/atom

Crystal structures (±0.05 eV/atom)

### Na3TmTi2Nb2O12
Space group Pmc2_1 (No. 26), 40 atoms in the conventional cell
Cell: a = 15.304 Å, b = 5.362 Å, c = 5.486 Å
Na ×4 at 0.2466 0.7393 0.9876; neighbours 9 O at 2.29–2.96 Å
Na ×2 at 0.5000 0.2601 0.5448; neighbours 9 O at 2.40–3.00 Å
Tm ×2 at 0.0000 0.2639 0.5564; neighbours 9 O at 2.27–3.19 Å
Ti ×4 at 0.8734 0.7654 0.5158; neighbours 6 O at 1.82–2.20 Å
Nb ×4 at 0.3735 0.7576 0.5233; neighbours 6 O at 1.87–2.09 Å
O ×2 at 0.0000 0.8491 0.4557; neighbours 2 Ti at 2.02 Å, 3 Tm at 2.27–3.19 Å
O ×2 at 0.5000 0.8161 0.4769; neighbours 2 Nb at 1.98 Å, 3 Na at 2.41–3.00 Å
O ×4 at 0.3569 0.9444 0.1950; neighbours 2 Nb at 1.87–2.08 Å, 3 Na at 2.31–2.88 Å
O ×4 at 0.1343 0.9402 0.1812; neighbours 2 Ti at 1.82–2.06 Å, 2 Na at 2.29–2.96 Å, 1 Tm at 2.43 Å
O ×4 at 0.7540 0.3120 0.0105; neighbours 1 Ti at 1.87 Å, 1 Nb at 1.99 Å, 3 Na at 2.29–2.88 Å
O ×4 at 0.9073 0.4521 0.2758; neighbours 2 Ti at 1.91–2.20 Å, 2 Tm at 2.32–2.40 Å, 1 Na at 2.82 Å
O ×4 at 0.3902 0.4494 0.2938; neighbours 2 Nb at 1.87–2.09 Å, 3 Na at 2.40–2.67 Å
Volume 225.1 Å³ per formula unit, formation energy -3.030 eV/atom

---

### Mg6FeBi
Space group Amm2 (No. 38), 16 atoms in the conventional cell
Cell: a = 5.006 Å, b = 6.298 Å, c = 10.861 Å
Mg ×4 at 0.5000 0.2398 0.0794; neighbours 2 Fe at 2.87–3.41 Å, 8 Mg at 3.02–3.28 Å, 2 Bi at 3.14 Å
Mg ×2 at 0.5000 0.5000 0.8344; neighbours 10 Mg at 3.10–3.15 Å, 2 Fe at 3.16 Å
Mg ×4 at 0.0000 0.2395 0.9096; neighbours 2 Fe at 2.98 Å, 8 Mg at 3.02–3.28 Å, 2 Bi at 3.04–3.24 Å
Mg ×2 at 0.0000 0.5000 0.6664; neighbours 10 Mg at 3.07–3.17 Å, 2 Bi at 3.15 Å
Fe ×2 at 0.5000 0.5000 0.3547; neighbours 10 Mg at 2.87–3.41 Å, 2 Bi at 3.23 Å
Bi ×2 at 0.0000 0.5000 0.1666; neighbours 10 Mg at 3.04–3.24 Å, 2 Fe at 3.23 Å
Volume 171.2 Å³ per formula unit, formation energy 0.102 eV/atom

---

### Co9Cu3O16
Space group C222 (No. 21), 56 atoms in the conventional cell
Cell: a = 7.614 Å, b = 8.217 Å, c = 8.218 Å
Co ×8 at 0.6255 0.3754 0.6250; neighbours 6 O at 1.90 Å
Co ×8 at 0.1241 0.3745 0.1250; neighbours 6 O at 1.88–1.91 Å
Co ×2 at 0.0000 0.0000 0.0000; neighbours 4 O at 1.93 Å
Cu ×4 at 0.7500 0.7500 0.7495; neighbours 4 O at 1.93 Å
Cu ×2 at 0.5000 0.0000 0.5000; neighbours 4 O at 1.94 Å
O ×8 at 0.6260 0.1448 0.6444; neighbours 3 Co at 1.90 Å, 1 Cu at 1.94 Å
O ×8 at 0.6232 0.6058 0.6055; neighbours 3 Co at 1.90 Å, 1 Cu at 1.93 Å
O ×8 at 0.1298 0.1425 0.1429; neighbours 4 Co at 1.88–1.93 Å
O ×8 at 0.8759 0.3945 0.1057; neighbours 3 Co at 1.90 Å, 1 Cu at 1.93 Å
Volume 257.1 Å³ per formula unit, formation energy -1.230 eV/atom

---

### MgCo4Sb4S4
Space group R3 (No. 146), 39 atoms in the conventional cell
Cell: a = 8.541 Å, c = 10.553 Å
Mg ×3 at 0.3333 0.6667 0.4608; neighbours 1 S at 2.18 Å, 3 Sb at 2.57 Å
Co ×9 at 0.6575 0.8573 0.3306; neighbours 3 S at 2.35–2.54 Å, 3 Sb at 2.43–2.76 Å
Co ×3 at 0.6667 0.3333 0.3594; neighbours 3 S at 2.39 Å, 3 Sb at 2.78 Å
Sb ×9 at 0.3928 0.0525 0.2216; neighbours 3 Co at 2.43–2.78 Å, 1 Mg at 2.57 Å, 1 S at 2.59 Å
Sb ×3 at 0.6667 0.3333 0.6862; neighbours 1 S at 2.48 Å, 3 Co at 2.56 Å
S ×9 at 0.5917 0.9077 0.7950; neighbours 3 Co at 2.35–2.45 Å, 1 Sb at 2.59 Å
S ×3 at 0.3333 0.6667 0.2541; neighbours 1 Mg at 2.18 Å, 1 Sb at 2.48 Å, 3 Co at 2.54 Å
Volume 222.2 Å³ per formula unit, formation energy -0.219 eV/atom

---

### MgCd2Bi2O6
Space group P1 (No. 1), 11 atoms in the conventional cell
Cell: a = 5.420 Å, b = 5.644 Å, c = 6.727 Å, α = 67.05 °, β = 88.32 °, γ = 61.31 °
Mg ×1 at 0.8187 0.5369 0.7256; neighbours 5 O at 1.98–2.13 Å
Cd ×1 at 0.4012 0.2845 0.6171; neighbours 5 O at 2.20–2.58 Å
Cd ×1 at 0.5833 0.8644 0.1634; neighbours 4 O at 2.19–2.27 Å
Bi ×1 at 0.1912 0.6965 0.9413; neighbours 5 O at 2.12–2.60 Å
Bi ×1 at 0.0026 0.0969 0.3734; neighbours 5 O at 2.11–2.90 Å
O ×1 at 0.5666 0.4367 0.2999; neighbours 2 Bi at 2.12–2.60 Å, 2 Cd at 2.27–2.30 Å
O ×1 at 0.7389 0.8369 0.8562; neighbours 1 Mg at 2.06 Å, 1 Bi at 2.20 Å, 2 Cd at 2.21–2.24 Å
O ×1 at 0.0336 0.1753 0.6521; neighbours 1 Mg at 2.06 Å, 2 Bi at 2.12–2.37 Å, 1 Cd at 2.33 Å
O ×1 at 0.8697 0.7847 0.4340; neighbours 1 Mg at 2.02 Å, 1 Bi at 2.11 Å, 1 Cd at 2.19 Å
O ×1 at 0.1997 0.2970 0.9681; neighbours 1 Mg at 2.13 Å, 2 Bi at 2.17–2.90 Å, 2 Cd at 2.19–2.58 Å
O ×1 at 0.4174 0.6256 0.6876; neighbours 1 Mg at 1.98 Å, 2 Bi at 2.12–2.60 Å, 1 Cd at 2.20 Å
Volume 163.0 Å³ per formula unit, formation energy -1.454 eV/atom

---

### Li4Ni3TiO8
Space group P1 (No. 1), 32 atoms in the conventional cell
Cell: a = 5.755 Å, b = 5.799 Å, c = 9.920 Å, α = 73.97 °, β = 74.47 °, γ = 60.95 °
Li ×1 at 0.2589 0.2449 0.2473; neighbours 6 O at 2.10–2.18 Å
Li ×1 at 0.7357 0.7560 0.7543; neighbours 6 O at 2.09–2.24 Å
Li ×1 at 0.4977 0.5001 0.0064; neighbours 6 O at 2.01–2.29 Å
Li ×1 at 0.0065 0.9955 0.4969; neighbours 6 O at 2.02–2.20 Å
Li ×1 at 0.9943 0.5045 0.0009; neighbours 6 O at 2.02–2.24 Å
Li ×1 at 0.5156 0.9928 0.4964; neighbours 6 O at 1.99–2.33 Å
Li ×1 at 0.7480 0.2650 0.2400; neighbours 6 O at 1.98–2.38 Å
Li ×1 at 0.2467 0.7466 0.7564; neighbours 6 O at 1.99–2.24 Å
Ti ×1 at 0.5173 0.4925 0.4965; neighbours 6 O at 1.91–2.07 Å
Ti ×1 at 0.9825 0.0082 0.0042; neighbours 6 O at 1.90–2.05 Å
Ni ×1 at 0.7539 0.7487 0.2491; neighbours 6 O at 2.00–2.09 Å
Ni ×1 at 0.2545 0.7448 0.2506; neighbours 6 O at 1.87–2.14 Å
Ni ×1 at 0.7440 0.2531 0.7503; neighbours 6 O at 1.89–2.11 Å
Ni ×1 at 0.2443 0.2536 0.7491; neighbours 6 O at 1.88–2.11 Å
Ni ×1 at 0.0075 0.4937 0.5019; neighbours 6 O at 1.89–2.11 Å
Ni ×1 at 0.4941 0.0019 0.9997; neighbours 6 O at 2.02–2.07 Å
O ×1 at 0.9214 0.8253 0.3765; neighbours 3 Ni at 1.89–2.03 Å, 3 Li at 2.02–2.38 Å
O ×1 at 0.3936 0.3550 0.8584; neighbours 3 Ni at 1.90–2.05 Å, 3 Li at 2.05–2.24 Å
O ×1 at 0.0914 0.1648 0.6336; neighbours 3 Ni at 1.91 Å, 3 Li at 2.14–2.33 Å
O ×1 at 0.5910 0.6483 0.1336; neighbours 3 Ni at 1.87–2.02 Å, 3 Li at 2.01–2.21 Å
O ×1 at 0.1131 0.1296 0.1179; neighbours 1 Ti at 1.93 Å, 3 Li at 2.01–2.10 Å, 2 Ni at 2.06–2.14 Å
O ×1 at 0.6122 0.6304 0.6166; neighbours 1 Ti at 1.91 Å, 3 Li at 2.00–2.11 Å, 2 Ni at 2.11 Å
O ×1 at 0.8783 0.8755 0.8828; neighbours 1 Ti at 1.94 Å, 3 Li at 2.02–2.09 Å, 2 Ni at 2.07–2.11 Å
O ×1 at 0.3976 0.3621 0.3839; neighbours 1 Ti at 1.92 Å, 3 Li at 1.99–2.13 Å, 2 Ni at 2.10–2.13 Å
O ×1 at 0.3408 0.9175 0.8680; neighbours 2 Ni at 1.88–2.03 Å, 3 Li at 1.99–2.29 Å, 1 Ti at 2.05 Å
O ×1 at 0.8762 0.3817 0.3870; neighbours 2 Ni at 1.91–2.09 Å, 1 Ti at 1.94 Å, 3 Li at 2.06–2.18 Å
O ×1 at 0.6405 0.1190 0.1213; neighbours 1 Ti at 1.90 Å, 3 Li at 1.98–2.10 Å, 2 Ni at 2.04 Å
O ×1 at 0.1432 0.5888 0.6217; neighbours 2 Ni at 1.90 Å, 1 Ti at 2.07 Å, 3 Li at 2.15–2.24 Å
O ×1 at 0.3778 0.8459 0.3755; neighbours 2 Ni at 1.91–2.08 Å, 1 Ti at 1.96 Å, 3 Li at 2.04–2.18 Å
O ×1 at 0.8595 0.3624 0.8731; neighbours 2 Ni at 1.90–2.10 Å, 1 Ti at 2.00 Å, 3 Li at 2.05–2.15 Å
O ×1 at 0.6325 0.1427 0.6265; neighbours 2 Ni at 1.89–2.11 Å, 1 Ti at 1.98 Å, 3 Li at 2.09–2.13 Å
O ×1 at 0.1292 0.6492 0.1239; neighbours 2 Ni at 1.91–2.07 Å, 1 Ti at 1.98 Å, 3 Li at 2.01–2.18 Å
Volume 137.3 Å³ per formula unit, formation energy -1.996 eV/atom

---

### CsScS2O8
Space group P-3m1 (No. 164), 12 atoms in the conventional cell
Cell: a = 5.249 Å, c = 8.357 Å
Cs ×1 at 0.0000 0.0000 0.5000; neighbours 12 O at 3.19–3.37 Å
Sc ×1 at 0.0000 0.0000 0.0000; neighbours 6 O at 2.06 Å
S ×2 at 0.3333 0.6667 0.2098; neighbours 4 O at 1.44–1.47 Å
O ×6 at 0.1814 0.3628 0.1481; neighbours 1 S at 1.47 Å, 1 Sc at 2.06 Å, 1 Cs at 3.37 Å
O ×2 at 0.3333 0.6667 0.3822; neighbours 1 S at 1.44 Å, 3 Cs at 3.19 Å
Volume 199.4 Å³ per formula unit, formation energy -2.334 eV/atom

---

### Li4CuP2O8
Space group P1 (No. 1), 30 atoms in the conventional cell
Cell: a = 5.128 Å, b = 6.460 Å, c = 9.457 Å, α = 89.93 °, β = 88.66 °, γ = 89.65 °
Li ×1 at 0.3121 0.7622 0.5084; neighbours 4 O at 1.85–2.06 Å
Li ×1 at 0.6705 0.2376 0.7509; neighbours 4 O at 1.89–2.07 Å
Li ×1 at 0.3246 0.2349 0.9956; neighbours 4 O at 1.88–1.97 Å
Li ×1 at 0.6814 0.2571 0.2532; neighbours 4 O at 1.86–1.96 Å
Li ×1 at 0.3313 0.2380 0.5096; neighbours 4 O at 1.91–2.00 Å
Li ×1 at 0.8351 0.4774 0.0018; neighbours 4 O at 1.94–2.38 Å
Li ×1 at 0.6735 0.7486 0.7406; neighbours 4 O at 1.84–2.11 Å
Li ×1 at 0.8482 0.4879 0.5064; neighbours 4 O at 1.95–2.19 Å
Cu ×1 at 0.2958 0.7543 0.0017; neighbours 4 O at 1.88–2.13 Å
Cu ×1 at 0.6644 0.7840 0.2808; neighbours 5 O at 1.87–2.28 Å
P ×1 at 0.8477 0.0116 0.4901; neighbours 4 O at 1.50–1.58 Å
P ×1 at 0.1849 0.4900 0.2512; neighbours 4 O at 1.50–1.57 Å
P ×1 at 0.1762 0.4938 0.7499; neighbours 4 O at 1.51–1.56 Å
P ×1 at 0.8097 0.0048 0.9949; neighbours 4 O at 1.50–1.59 Å
O ×1 at 0.1033 0.0033 0.0252; neighbours 1 P at 1.54 Å, 1 Cu at 1.89 Å, 1 Li at 1.90 Å
O ×1 at 0.3133 0.6909 0.8072; neighbours 1 P at 1.56 Å, 1 Cu at 1.88 Å, 1 Li at 1.98 Å
O ×1 at 0.1206 0.0001 0.5439; neighbours 1 P at 1.50 Å, 2 Li at 1.85–1.91 Å
O ×1 at 0.1920 0.4879 0.0848; neighbours 1 P at 1.57 Å, 2 Li at 1.95–2.01 Å, 1 Cu at 1.96 Å
O ×1 at 0.3118 0.6946 0.2958; neighbours 1 P at 1.54 Å, 1 Cu at 1.90 Å, 1 Li at 2.06 Å
O ×1 at 0.8956 0.4970 0.2993; neighbours 1 P at 1.54 Å, 2 Li at 1.96 Å, 1 Cu at 2.20 Å
O ×1 at 0.6898 0.2065 0.0530; neighbours 1 P at 1.53 Å, 3 Li at 1.92–1.97 Å
O ×1 at 0.3300 0.3062 0.3075; neighbours 1 P at 1.50 Å, 2 Li at 1.89–1.96 Å
O ×1 at 0.6809 0.8106 0.0724; neighbours 1 P at 1.59 Å, 2 Cu at 1.98–2.13 Å, 1 Li at 2.38 Å
O ×1 at 0.7531 0.9838 0.8405; neighbours 1 P at 1.50 Å, 2 Li at 1.84–1.89 Å
O ×1 at 0.8473 0.0242 0.3261; neighbours 1 P at 1.55 Å, 1 Li at 1.86 Å, 1 Cu at 1.87 Å
O ×1 at 0.1928 0.5055 0.5874; neighbours 1 P at 1.54 Å, 3 Li at 1.92–2.00 Å
O ×1 at 0.3181 0.3044 0.8027; neighbours 1 P at 1.51 Å, 2 Li at 1.88–1.91 Å
O ×1 at 0.7005 0.2021 0.5485; neighbours 1 P at 1.54 Å, 3 Li at 1.93–2.03 Å
O ×1 at 0.8857 0.4979 0.7980; neighbours 1 P at 1.55 Å, 3 Li at 1.94–2.07 Å
O ×1 at 0.6938 0.8045 0.5202; neighbours 1 P at 1.58 Å, 3 Li at 1.98–2.19 Å, 1 Cu at 2.28 Å
Volume 156.6 Å³ per formula unit, formation energy -2.394 eV/atom